# MgMn5TiP6O24 polymorphs (computed, ±6 kcal/mol)

A) P1, 463.2 Å³ per formula unit, relative energy 29.2 kcal/mol
   Mg: 5 O at 1.98–2.08 Å
   Ti: 6 O at 1.82–2.10 Å
   Mn: 5 to 6 O at 1.83–2.45 Å, 0 to 1 Mn at 2.76 Å
   P: 4 O at 1.50–1.57 Å
   O: 1 P at 1.50–1.57 Å, 0 to 2 Mn at 1.83–2.45 Å, 0 to 1 Ti at 1.82–2.10 Å, 0 to 1 Mg at 1.98–2.08 Å

B) P1, 448.9 Å³ per formula unit, relative energy 0.0 kcal/mol
   Mg: 6 O at 2.02–2.34 Å
   Ti: 6 O at 1.85–2.01 Å
   Mn: 6 O at 1.86–2.68 Å
   P: 4 O at 1.49–1.58 Å
   O: 1 P at 1.49–1.58 Å, 0 to 2 Mn at 1.86–2.68 Å, 0 to 1 Mg at 2.02–2.34 Å, 0 to 1 Ti at 1.85–2.01 Å

C) P1, 460.0 Å³ per formula unit, relative energy 28.5 kcal/mol
   Mg: 6 O at 1.97–2.25 Å
   Ti: 6 O at 1.82–2.09 Å
   Mn: 6 O at 1.84–2.49 Å, 0 to 1 Mn at 2.73 Å
   P: 4 O at 1.49–1.57 Å
   O: 1 P at 1.49–1.57 Å, 0 to 2 Mn at 1.84–2.49 Å, 0 to 1 Mg at 1.97–2.25 Å, 0 to 1 Ti at 1.82–2.09 Å

D) P1, 441.5 Å³ per formula unit, relative energy 7.9 kcal/mol
   Mg: 7 O at 2.06–2.45 Å
   Ti: 6 O at 1.81–2.23 Å
   Mn: 6 O at 1.85–2.46 Å
   P: 4 O at 1.48–1.58 Å
   O: 1 P at 1.48–1.58 Å, 0 to 2 Mn at 1.85–2.46 Å, 0 to 1 Mg at 2.06–2.45 Å, 0 to 1 Ti at 1.81–2.23 Å

E) P1, 457.9 Å³ per formula unit, relative energy 54.5 kcal/mol
   Mg: 6 O at 1.96–2.07 Å
   Ti: 6 O at 1.83–2.07 Å
   Mn: 5 to 6 O at 1.84–2.40 Å
   P: 4 O at 1.48–1.61 Å
   O: 1 P at 1.48–1.61 Å, 0 to 1 Mg at 1.96–2.07 Å, 0 to 2 Mn at 1.84–2.40 Å, 0 to 1 Ti at 1.83–2.07 Å

F) P1, 455.8 Å³ per formula unit, relative energy 34.3 kcal/mol
   Mg: 6 O at 1.99–2.08 Å
   Ti: 6 O at 1.83–2.05 Å
   Mn: 6 O at 1.87–2.38 Å
   P: 4 O at 1.49–1.57 Å
   O: 1 P at 1.49–1.57 Å, 0 to 2 Mn at 1.87–2.38 Å, 0 to 1 Ti at 1.83–2.05 Å, 0 to 1 Mg at 1.99–2.08 Å

# MgMn6Nb4O18 polymorphs (±19 kJ/mol)

a) P1, 351.2 Å³ per formula unit, relative energy 221.2 kJ/mol
   Mg: 5 O at 1.94–2.21 Å
   Mn: 4 to 6 O at 1.82–2.40 Å, 0 to 2 Mn at 2.56–2.74 Å
   Nb: 6 O at 1.83–2.29 Å
   O: 1 to 3 Mn at 1.82–2.40 Å, 1 to 2 Nb at 1.83–2.29 Å, 0 to 1 Mg at 1.94–2.21 Å

b) P1, 366.0 Å³ per formula unit, relative energy 315.5 kJ/mol
   Mg: 5 O at 1.89–2.53 Å
   Mn: 5 to 6 O at 1.84–2.62 Å, 0 to 1 Mn at 2.76 Å
   Nb: 5 to 6 O at 1.83–2.24 Å
   O: 1 to 3 Mn at 1.84–2.62 Å, 1 to 2 Nb at 1.83–2.24 Å, 0 to 1 Mg at 1.89–2.53 Å

c) P1, 351.6 Å³ per formula unit, relative energy 162.4 kJ/mol
   Mg: 6 O at 2.03–2.30 Å
   Mn: 4 to 6 O at 1.85–2.41 Å
   Nb: 6 O at 1.85–2.24 Å, 0 to 1 Nb at 2.89 Å
   O: 1 to 2 Nb at 1.85–2.24 Å, 1 to 3 Mn at 1.85–2.41 Å, 0 to 1 Mg at 2.03–2.30 Å

d) P3, 336.3 Å³ per formula unit, relative energy 0.0 kJ/mol
   Mg: 6 O at 2.00–2.20 Å
   Mn: 6 O at 1.85–2.27 Å
   Nb: 6 O at 1.84–2.26 Å
   O: 1 to 2 Nb at 1.84–2.26 Å, 1 to 3 Mn at 1.85–2.27 Å, 0 to 1 Mg at 2.00–2.20 Å

# MgMn6O10F2 polymorphs (±3 kcal/mol)

a) P-1, 198.5 Å³ per formula unit, energy above the lowest 0.0 kcal/mol; a = 5.552 Å, b = 5.693 Å, c = 7.436 Å, α = 106.7 °, β = 99.1 °, γ = 112.3 °
   Mg: 6 O at 1.95–2.14 Å
   Mn: 4 to 5 O at 1.81–2.07 Å, 0 to 2 F at 1.96–2.27 Å, 0 to 1 Mn at 2.75 Å
   O: 2 to 3 Mn at 1.81–2.07 Å, 0 to 1 Mg at 1.95–2.14 Å
   F: 3 Mn at 1.96–2.27 Å

b) P1, 193.3 Å³ per formula unit, energy above the lowest 33.2 kcal/mol; a = 2.893 Å, b = 4.921 Å, c = 13.655 Å, α = 84.1 °, β = 89.3 °, γ = 88.9 °
   Mg: 2 F at 1.92 Å, 4 O at 1.96–2.10 Å
   Mn: 4 to 6 O at 1.82–2.21 Å, 0 to 2 F at 1.95–2.42 Å
   O: 3 Mn at 1.82–2.21 Å, 0 to 2 Mg at 1.96–2.10 Å
   F: 0 to 2 Mg at 1.92 Å, 2 to 3 Mn at 1.95–2.42 Å

c) P-1, 200.5 Å³ per formula unit, energy above the lowest 21.0 kcal/mol; a = 4.960 Å, b = 5.473 Å, c = 7.556 Å, α = 81.3 °, β = 83.6 °, γ = 83.3 °
   Mg: 4 O at 1.94–2.03 Å, 2 F at 1.96 Å
   Mn: 4 to 6 O at 1.76–2.43 Å, 0 to 2 F at 2.05–2.42 Å
   O: 3 Mn at 1.76–2.43 Å, 0 to 1 Mg at 1.94–2.03 Å
   F: 1 Mg at 1.96 Å, 3 Mn at 2.05–2.42 Å